## Reactions of solids, 0 K (computed, machine-learned potential)

3 Na2Se + 2 ScI3 ⟶ 6 NaI + Sc2Se3   -586 ± 50 kJ/mol
Rb2S + MgBr2 ⟶ 2 RbBr + MgS   -251 ± 13 kJ/mol
2 Y2Te3 + Zr3N4 ⟶ 4 YN + 3 ZrTe2   381 ± 60 kJ/mol
3 BaF2 + 2 AlI3 ⟶ 3 BaI2 + 2 AlF3   -613 ± 12 kJ/mol
12 AgF + Hf3N4 ⟶ 4 Ag3N + 3 HfF4   -908 ± 100 kJ/mol
K2Te + MgBr2 ⟶ 2 KBr + MgTe   -126 ± 17 kJ/mol

* * *

3 ZnBr2 + Y2Se3 = 3 ZnSe + 2 YBr3
Formation energies (kJ/mol): ZnBr2 -320.4; Y2Se3 -1059.7; ZnSe -178.1; YBr3 -834.0.
ΔE = 3×(-178.1) + 2×(-834.0) − 3×(-320.4) − 1×(-1059.7) ≈ -181 ± 40 kJ/mol

3 CaO + 2 ScI3 = 3 CaI2 + Sc2O3
Formation energies (kJ/mol): CaO -635.3; ScI3 -501.3; CaI2 -537.3; Sc2O3 -1922.5.
ΔE = 3×(-537.3) + 1×(-1922.5) − 3×(-635.3) − 2×(-501.3) ≈ -626 ± 20 kJ/mol

YN + LuI3 = YI3 + LuN
Formation energies (kJ/mol): YN -372; LuI3 -558; YI3 -631; LuN -387.
ΔE = 1×(-631) + 1×(-387) − 1×(-372) − 1×(-558) = -88 ± 20 kJ/mol

2 Sc2Te3 + 3 ZrBr4 = 4 ScBr3 + 3 ZrTe2
Formation energies (kJ/mol): Sc2Te3 -690; ZrBr4 -697; ScBr3 -711; ZrTe2 -297.
ΔE = 4×(-711) + 3×(-297) − 2×(-690) − 3×(-697) = -264 ± 70 kJ/mol

4 LuBr3 + 3 HfSe2 = 2 Lu2Se3 + 3 HfBr4
Formation energies (kJ/mol): LuBr3 -768.2; HfSe2 -444.5; Lu2Se3 -1022.5; HfBr4 -708.7.
ΔE = 2×(-1022.5) + 3×(-708.7) − 4×(-768.2) − 3×(-444.5) ≈ 235 ± 70 kJ/mol

BeSe + MgBr2 = BeBr2 + MgSe
Formation energies (kJ/mol): BeSe -203; MgBr2 -512; BeBr2 -354; MgSe -294.
ΔE = 1×(-354) + 1×(-294) − 1×(-203) − 1×(-512) = 67 ± 14 kJ/mol

Ca3N2 + Lu2O3 = 3 CaO + 2 LuN
Formation energies (kJ/mol): Ca3N2 -407; Lu2O3 -1917; CaO -635; LuN -387.
ΔE = 3×(-635) + 2×(-387) − 1×(-407) − 1×(-1917) = -355 ± 30 kJ/mol

Ga2Se3 + La2O3 = Ga2O3 + La2Se3
Formation energies (kJ/mol): Ga2Se3 -358; La2O3 -1792; Ga2O3 -1099; La2Se3 -1111.
ΔE = 1×(-1099) + 1×(-1111) − 1×(-358) − 1×(-1792) = -60 ± 30 kJ/mol

* * *

3 ZnS + Lu2Te3 → 3 ZnTe + Lu2S3   -112 ± 30 kJ/mol
6 KI + Lu2Te3 → 3 K2Te + 2 LuI3   589 ± 50 kJ/mol
6 CsCl + Gd2Te3 → 3 Cs2Te + 2 GdCl3   359 ± 50 kJ/mol
Al2Te3 + Gd2O3 → Al2O3 + Gd2Te3   -364 ± 30 kJ/mol
3 ZnBr2 + 2 GdN → Zn3N2 + 2 GdBr3   -9 ± 40 kJ/mol
CaTe + CdCl2 → CaCl2 + CdTe   -144 ± 14 kJ/mol